Ba2TbHfO6 polymorphs (computed, from a machine-learned potential, ±1.5 kcal/mol)

a) Fm-3m, 150.8 Å³ per formula unit, relative energy 0.0 kcal/mol; a = 8.449 Å
   Ba (0.750, 0.750, 0.250): 12 O at 2.99 Å
   Tb (0.500, 0.000, 0.000): 6 O at 2.14 Å
   Hf (0.500, 0.500, 0.000): 6 O at 2.08 Å
   O (0.246, 0.000, 0.000): 1 Hf at 2.08 Å, 1 Tb at 2.14 Å, 4 Ba at 2.99 Å

b) Pn-3, 150.8 Å³ per formula unit, relative energy 0.0 kcal/mol; a = 8.448 Å; origin choice 2
   Ba (0.250, 0.250, 0.250): 12 O at 2.99 Å
   Ba (0.750, 0.750, 0.250): 12 O at 2.92–3.05 Å
   Tb (0.000, 0.000, 0.000): 6 O at 2.15 Å
   Hf (0.500, 0.500, 0.500): 6 O at 2.08 Å
   O (0.995, 0.006, 0.254): 1 Hf at 2.08 Å, 1 Tb at 2.15 Å, 4 Ba at 2.92–3.05 Å

---

Ba2TbNbO6 polymorphs (±7 meV/atom)

A) I4/m, 150.2 Å³ per formula unit, energy above the lowest 0 meV/atom
   Ba: 12 O at 2.80–3.19 Å
   Tb: 6 O at 2.25 Å
   Nb: 6 O at 1.99 Å
   O: 1 Nb at 1.99 Å, 1 Tb at 2.25 Å, 4 Ba at 2.80–3.19 Å
   O: 1 Nb at 1.99 Å, 1 Tb at 2.25 Å, 4 Ba at 2.98 Å

B) Fm-3m, 150.9 Å³ per formula unit, energy above the lowest 4 meV/atom
   Ba: 12 O at 2.99 Å
   Tb: 6 O at 2.24 Å
   Nb: 6 O at 1.99 Å
   O: 1 Nb at 1.99 Å, 1 Tb at 2.24 Å, 4 Ba at 2.99 Å

C) Pn-3, 150.7 Å³ per formula unit, energy above the lowest 4 meV/atom
   Ba: 12 O at 2.99 Å
   Ba: 12 O at 2.86–3.12 Å
   Tb: 6 O at 2.24 Å
   Nb: 6 O at 1.99 Å
   O: 1 Nb at 1.99 Å, 1 Tb at 2.24 Å, 4 Ba at 2.86–3.12 Å

---

Ba2TbPrO6 polymorphs (±6 kJ/mol)

a) Fm-3m, 163.2 Å³ per formula unit, relative energy 10.4 kJ/mol; a = 8.674 Å
   Ba (0.250, 0.250, 0.750): 12 O at 3.07 Å
   Tb (0.000, 0.000, 0.000): 6 O at 2.15 Å
   Pr (0.500, 0.000, 0.000): 6 O at 2.19 Å
   O (0.752, 0.000, 0.000): 1 Tb at 2.15 Å, 1 Pr at 2.19 Å, 4 Ba at 3.07 Å

b) Pn-3, 161.9 Å³ per formula unit, relative energy 0.0 kJ/mol; a = 8.651 Å; origin choice 2
   Ba (0.250, 0.250, 0.250): 12 O at 3.06 Å
   Ba (0.750, 0.750, 0.250): 12 O at 2.77–3.35 Å
   Tb (0.000, 0.000, 0.000): 6 O at 2.16 Å
   Pr (0.500, 0.500, 0.500): 6 O at 2.20 Å
   O (0.978, 0.025, 0.248): 1 Tb at 2.16 Å, 1 Pr at 2.20 Å, 4 Ba at 2.77–3.35 Å